# Relaxed crystal structure (computed, ±3 kJ/mol per atom)

### InVO4
Space group Cmcm (No. 63), 24 atoms in the conventional cell
Cell: a = 5.732 Å, b = 8.495 Å, c = 6.571 Å
V ×4 at 0.0000 0.8625 0.7500; neighbours 4 O at 1.66–1.78 Å
In ×4 at 0.5000 0.0000 0.0000; neighbours 6 O at 2.15 Å
O ×8 at 0.0000 0.2494 0.0435; neighbours 1 V at 1.66 Å, 1 In at 2.15 Å
O ×8 at 0.2590 0.0214 0.2500; neighbours 1 V at 1.78 Å, 2 In at 2.15 Å
Volume 80.0 Å³ per formula unit, formation energy -1274 kJ/mol


# Relaxed crystal structures (±1.2 kcal/mol per atom)

### Sc2MnC
Space group Cm (No. 8), 8 atoms in the conventional cell
Cell: a = 8.871 Å, b = 4.592 Å, c = 3.100 Å, β = 96.21 °
Sc ×2 at 0.5011 0.5000 0.1360; neighbours 2 C at 2.30 Å, 6 Mn at 3.05–3.71 Å, 8 Sc at 3.10–3.56 Å
Sc ×2 at 0.1677 0.5000 0.6798; neighbours 2 C at 2.23–2.26 Å, 5 Mn at 2.82–3.80 Å, 8 Sc at 3.10–3.56 Å
Mn ×2 at 0.3479 0.0000 0.5679; neighbours 2 C at 1.94–1.98 Å, 11 Sc at 2.82–3.80 Å, 2 Mn at 3.10 Å
C ×2 at 0.4838 0.0000 0.1163; neighbours 2 Mn at 1.94–1.98 Å, 4 Sc at 2.23–2.30 Å
Volume 62.8 Å³ per formula unit, formation energy −21 kcal/mol

### TbAlGe
Space group Cmcm (No. 63), 12 atoms in the conventional cell
Cell: a = 3.878 Å, b = 10.806 Å, c = 5.988 Å
Tb ×4 at 0.0000 0.3310 0.2500; neighbours 5 Al at 3.04–3.06 Å, 6 Ge at 3.06–3.88 Å, 8 Tb at 3.88–4.72 Å
Al ×4 at 0.5000 0.1122 0.2500; neighbours 4 Ge at 2.73 Å, 5 Tb at 3.04–3.06 Å
Ge ×4 at 0.0000 0.0000 0.5000; neighbours 4 Al at 2.73 Å, 6 Tb at 3.06–3.88 Å
Volume 62.7 Å³ per formula unit, formation energy −34 kcal/mol

### Sr15Fe10Bi10O46
Space group C222 (No. 21), 324 atoms in the conventional cell
Cell: a = 27.026 Å, b = 32.316 Å, c = 5.430 Å
Sr ×8 at 0.9488 0.7602 0.7476; neighbours 12 O at 2.65–3.00 Å
Sr ×4 at 0.7500 0.7500 0.7452; neighbours 12 O at 2.66–2.88 Å
Sr ×8 at 0.0475 0.3593 0.7512; neighbours 9 O at 2.53–2.96 Å
Sr ×8 at 0.6430 0.1385 0.7600; neighbours 9 O at 2.52–2.96 Å
Sr ×8 at 0.1597 0.1291 0.2376; neighbours 9 O at 2.50–2.89 Å
Sr ×8 at 0.0576 0.8761 0.2570; neighbours 9 O at 2.48–3.12 Å
Sr ×8 at 0.1501 0.2432 0.2385; neighbours 12 O at 2.65–2.93 Å
Sr ×8 at 0.2592 0.8655 0.2539; neighbours 9 O at 2.49–2.96 Å
Fe ×8 at 0.0485 0.7018 0.7513; neighbours 5 O at 1.90–1.92 Å
Fe ×8 at 0.2539 0.8082 0.7554; neighbours 6 O at 1.88–2.58 Å
Fe ×8 at 0.8528 0.3022 0.2588; neighbours 5 O at 1.88–1.93 Å
Fe ×8 at 0.0506 0.8197 0.7543; neighbours 5 O at 1.91–1.97 Å
Fe ×8 at 0.8465 0.1853 0.2600; neighbours 6 O at 1.90–2.45 Å
Bi ×8 at 0.3605 0.0540 0.7209; neighbours 4 O at 2.04–2.61 Å
Bi ×8 at 0.1693 0.9524 0.2773; neighbours 3 O at 2.03–2.11 Å
Bi ×8 at 0.7344 0.9497 0.2670; neighbours 4 O at 2.03–2.82 Å
Bi ×8 at 0.9418 0.0434 0.7076; neighbours 3 O at 1.99–2.10 Å
Bi ×8 at 0.9538 0.4446 0.7263; neighbours 4 O at 2.04–2.47 Å
O ×8 at 0.3686 0.9424 0.6612; neighbours 3 Bi at 2.09–2.82 Å, 1 Sr at 2.69 Å
O ×8 at 0.2045 0.8183 0.5095; neighbours 2 Fe at 1.92–1.94 Å, 4 Sr at 2.50–2.88 Å
O ×8 at 0.9530 0.6179 0.2238; neighbours 1 Bi at 2.04 Å, 4 Sr at 2.66–2.96 Å
O ×8 at 0.7216 0.9457 0.6473; neighbours 2 Bi at 2.10–2.25 Å, 1 Sr at 2.70 Å
O ×8 at 0.9560 0.5596 0.6574; neighbours 3 Bi at 2.09–2.61 Å, 1 Sr at 2.67 Å
O ×4 at 0.7500 0.7500 0.2559; neighbours 2 Fe at 1.88 Å, 4 Sr at 2.66–2.77 Å
O ×8 at 0.0937 0.0450 0.6357; neighbours 2 Bi at 2.10 Å, 1 Sr at 2.79 Å
O ×8 at 0.0468 0.7607 0.7455; neighbours 2 Fe at 1.90 Å, 4 Sr at 2.65–2.80 Å
O ×8 at 0.2629 0.8875 0.7823; neighbours 1 Bi at 2.03 Å, 1 Fe at 2.58 Å, 4 Sr at 2.66–2.96 Å
O ×8 at 0.6960 0.1866 0.5065; neighbours 2 Fe at 1.92 Å, 4 Sr at 2.49–2.93 Å
O ×4 at 0.0000 0.1701 0.5000; neighbours 2 Fe at 1.97 Å, 4 Sr at 2.53–2.96 Å
O ×8 at 0.3589 0.1164 0.7687; neighbours 1 Bi at 2.04 Å, 4 Sr at 2.65–2.96 Å
O ×4 at 0.0000 0.3068 0.5000; neighbours 2 Fe at 1.91 Å, 4 Sr at 2.53–2.90 Å
O ×8 at 0.7960 0.1845 0.0057; neighbours 2 Fe at 1.93 Å, 4 Sr at 2.53–2.80 Å
O ×8 at 0.0733 0.8987 0.8101; neighbours 1 Bi at 1.99 Å, 3 Sr at 2.52–3.12 Å
O ×4 at 0.0000 0.8310 0.0000; neighbours 2 Fe at 1.95 Å, 4 Sr at 2.55–3.00 Å
O ×8 at 0.0978 0.3047 0.9965; neighbours 2 Fe at 1.92 Å, 4 Sr at 2.57–2.80 Å
O ×8 at 0.6964 0.1898 0.0089; neighbours 2 Fe at 1.92 Å, 4 Sr at 2.53–2.84 Å
O ×8 at 0.0975 0.6919 0.5065; neighbours 2 Fe at 1.90 Å, 4 Sr at 2.53–2.89 Å
O ×4 at 0.0000 0.9321 0.5000; neighbours 2 Bi at 2.09 Å, 2 Sr at 2.73 Å
O ×8 at 0.8977 0.1800 0.0104; neighbours 2 Fe at 1.95–1.97 Å, 4 Sr at 2.56–2.77 Å
O ×8 at 0.8497 0.7559 0.7266; neighbours 2 Fe at 1.88–1.90 Å, 4 Sr at 2.65–2.78 Å
O ×8 at 0.1660 0.8898 0.2431; neighbours 1 Bi at 2.03 Å, 1 Fe at 2.45 Å, 4 Sr at 2.64–2.96 Å
O ×8 at 0.1029 0.8244 0.5091; neighbours 2 Fe at 1.95 Å, 4 Sr at 2.48–2.88 Å
O ×8 at 0.8132 0.0491 0.6550; neighbours 2 Bi at 2.11–2.17 Å, 1 Sr at 2.75 Å
O ×4 at 0.0000 0.6943 0.0000; neighbours 2 Fe at 1.90 Å, 4 Sr at 2.55–2.89 Å
Volume 1185.6 Å³ per formula unit, formation energy −4034 kcal/mol